Mixtures of solids and their lowest-energy products at 0 K (computed)

LuBr3 + SiBr4: no products of lower energy found
GdN + GaN: no products of lower energy found
4 Cr2S3 + Tl → Cr3S4 + TlCr5S8   -8 ± 17 kcal/mol
Cs2Te + Cd: no products of lower energy found
MoSe2 + Zr → Mo + ZrSe2   -52 ± 4 kcal/mol
CaI2 + LaI3: no products of lower energy found
PrBr3 + Sn: no products of lower energy found
CdS + Co2S3: no products of lower energy found

* * *

US3 + 2 Nd ⟶ 2 NdS + US
Formation energies (kJ/mol): US3 −549; Nd 0; NdS −458; US −343.
ΔE = 2×(−458) + 1×(−343) − 1×(−549) − 2×(0) = −710 ± 50 kJ/mol

2 PF5 + 5 Ba ⟶ 2 P + 5 BaF2
Formation energies (kJ/mol): PF5 −1622; Ba 0; P 0; BaF2 −1214.
ΔE = 2×(0) + 5×(−1214) − 2×(−1622) − 5×(0) = −2826 ± 30 kJ/mol

SnBr2 + ZrBr4: no products of lower energy found

Er2S3 + 2 Eu ⟶ Er + ErS + 2 EuS
Formation energies (kJ/mol): Er2S3 −1156; Eu 0; Er 0; ErS −436; EuS −478.
ΔE = 1×(0) + 1×(−436) + 2×(−478) − 1×(−1156) − 2×(0) = −236 ± 20 kJ/mol

3 SiI4 + 4 Tm ⟶ 3 Si + 4 TmI3
Formation energies (kJ/mol): SiI4 −207; Tm 0; Si 0; TmI3 −572.
ΔE = 3×(0) + 4×(−572) − 3×(−207) − 4×(0) = −1667 ± 40 kJ/mol

TaI5 + ScI3: no products of lower energy found

* * *

3 Dy2S3 + Cr2S3 -> 2 Dy3CrS6   −7 ± 11 kcal/mol
SiCl4 + 4 Rb -> Si + 4 RbCl   −246 ± 4 kcal/mol

* * *

11 PmCl3 + 5 Dy → Dy5Cl11 + 11 PmCl2   -866 ± 80 kJ/mol
PdF4 + GaF3: no products of lower energy found
EuI2 + Be: no products of lower energy found

* * *

NaF + Rb: no products of lower energy found
FeBr2 + Cu: no products of lower energy found
BaBr2 + ThBr4: no products of lower energy found
SiSe2 + 2 Cs2Se → Cs4SiSe4   -57 ± 6 kcal/mol

* * *

21 NbCl5 + 35 Sm ⟶ 6 Nb + 5 Nb3Cl7 + 35 SmCl2
Formation energies (kJ/mol): NbCl5 -809.759; Sm 0.000; Nb 0.000; Nb3Cl7 -1424.751; SmCl2 -801.816.
ΔE = 6×(0.000) + 5×(-1424.751) + 35×(-801.816) − 21×(-809.759) − 35×(0.000) ≈ -18182 ± 80 kJ/mol

ReSe2 + MgSe: no products of lower energy found

ZnSe + Y2Se3: no products of lower energy found

2 RbI + 2 PtI2 ⟶ Pt + Rb2PtI6
Formation energies (kJ/mol): RbI -333; PtI2 -34; Pt 0; Rb2PtI6 -773.
ΔE = 1×(0) + 1×(-773) − 2×(-333) − 2×(-34) = -39 ± 19 kJ/mol